Crystal structure (calculated, from a machine-learned potential, ±0.03 eV/atom)

### MgHo2S4
Space group P1 (No. 1), 28 atoms in the conventional cell
Cell: a = 6.825 Å, b = 8.313 Å, c = 11.405 Å, α = 90.04 °, β = 96.34 °, γ = 90.15 °
Ho ×1 at 0.7611 0.9699 0.3156
Ho ×1 at 0.3406 0.0705 0.6724
Ho ×1 at 0.2616 0.5301 0.8155
Ho ×1 at 0.8381 0.4289 0.1717
Ho ×1 at 0.2513 0.1110 0.0039
Ho ×1 at 0.7500 0.8459 0.9924
Ho ×1 at 0.7500 0.3897 0.5029
Ho ×1 at 0.2502 0.6542 0.4925
Mg ×1 at 0.3157 0.1991 0.4035
Mg ×1 at 0.7289 0.7984 0.5964
Mg ×1 at 0.8183 0.3024 0.9025
Mg ×1 at 0.2263 0.7022 0.0962
S ×1 at 0.5644 0.0979 0.8762
S ×1 at 0.4688 0.9030 0.1437
S ×1 at 0.5725 0.2716 0.2840
S ×1 at 0.4453 0.7638 0.7016
S ×1 at 0.9687 0.5962 0.6440
S ×1 at 0.0626 0.4027 0.3753
S ×1 at 0.9433 0.7358 0.2014
S ×1 at 0.0756 0.2272 0.7846
S ×1 at 0.1287 0.9659 0.4625
S ×1 at 0.6592 0.0712 0.5341
S ×1 at 0.6285 0.5333 0.9617
S ×1 at 0.1572 0.4293 0.0335
S ×1 at 0.9151 0.1180 0.1121
S ×1 at 0.1021 0.8257 0.9045
S ×1 at 0.4137 0.3814 0.6106
S ×1 at 0.6021 0.6748 0.4047
Volume 160.8 Å³ per formula unit, formation energy -2.061 eV/atom